# CaO with oxides of group 4 (computed, ±8 kJ/mol)

| element | reaction | energy per formula unit of product (kJ/mol) |
| --- | --- | --- |
| Ti | TiO2 + CaO → CaTiO3 | -82 |
| Zr | ZrO2 + CaO → CaZrO3 | -31 |
| Hf | HfO2 + CaO → CaHfO3 | -40 |


# N2O5 with oxides of the alkali metals (±16 kJ/mol)

| element | reaction | energy per formula unit of product (kJ/mol) |
| --- | --- | --- |
| Li | Li2O + N2O5 ⟶ 2 LiNO3 | -163 |
| Na | Na2O + N2O5 ⟶ 2 NaNO3 | -242 |
| K | K2O + N2O5 ⟶ 2 KNO3 | -299 |
| Rb | Rb2O + N2O5 ⟶ 2 RbNO3 | -312 |
| Cs | Cs2O + N2O5 ⟶ 2 CsNO3 | -315 |